Relaxed crystal structure (calculated, ±0.03 eV per atom)

### Ba2SmGaSe5
Space group P-1 (No. 2), 18 atoms in the conventional cell
Cell: a = 7.281 Å, b = 8.725 Å, c = 9.415 Å, α = 103.70 °, β = 103.06 °, γ = 107.60 °
Ba ×2 at 0.6349 0.9789 0.2933; neighbours 8 Se at 3.22–3.61 Å
Ba ×2 at 0.3402 0.5097 0.7057; neighbours 8 Se at 3.25–3.53 Å
Sm ×2 at 0.9976 0.7321 0.9974; neighbours 6 Se at 2.84–3.03 Å
Ga ×2 at 0.8042 0.8707 0.6854; neighbours 4 Se at 2.35–2.48 Å
Se ×2 at 0.9879 0.6832 0.6792; neighbours 1 Ga at 2.40 Å, 1 Sm at 2.91 Å, 3 Ba at 3.27–3.53 Å
Se ×2 at 0.9829 0.1504 0.6829; neighbours 1 Ga at 2.40 Å, 1 Sm at 2.90 Å, 3 Ba at 3.29–3.61 Å
Se ×2 at 0.7068 0.9067 0.9241; neighbours 1 Ga at 2.48 Å, 2 Sm at 3.01–3.03 Å, 3 Ba at 3.40–3.57 Å
Se ×2 at 0.6985 0.4084 0.9436; neighbours 2 Sm at 2.84 Å, 3 Ba at 3.30–3.51 Å
Se ×2 at 0.4862 0.7390 0.4908; neighbours 1 Ga at 2.35 Å, 4 Ba at 3.22–3.29 Å
Volume 262.3 Å³ per formula unit, formation energy −17.42 eV per formula unit